Bond lengths by coordination number (computed)

| bond | neighbours | average length, median (Å) | average length, middle 80% (Å) | crystals | example |
| --- | --- | --- | --- | --- | --- |
| Al(III)–Br | 6 | 2.48 | 2.47–2.49 | 13 | Cs3AlBr6 |
| Ga(III)–Br | 6 | 2.51 | 2.50–2.52 | 16 | Cs2NaGaBr6 |
| In(III)–Br | 6 | 2.64 | 2.63–2.65 | 20 | Cs3InBr6 |
| Tl(III)–Br | 6 | 2.69 | 2.69–2.74 | 20 | Cs3Tl2Br9 |

bond	neighbours	average length, median (Å)	average length, middle 80% (Å)	crystals	example
Al–I	4	2.54	2.53–2.56	9	AlInI4
Ga–I	4	2.56	2.55–2.57	10	CuGaI4
In–I	4	2.72	2.71–2.75	12	InTeI7

| bond | neighbours | average length, median (Å) | average length, middle 80% (Å) | crystals | example |
| --- | --- | --- | --- | --- | --- |
| B–O | 3 | 1.37 | 1.36–1.38 | 2086 | Sr2CaCu6B6O18 |
| Al–O | 3 | 1.81 | 1.75–1.92 | 18 | Al2FeSiO5 |
| Ga–O | 3 | 1.95 | 1.78–2.17 | 10 | GaB6O6 |
| In–O | 3 | 2.21 | 2.08–2.42 | 4 | Na21In5O15 |
| Tl–O | 3 | 2.52 | 2.36–2.89 | 100 | KTlO |

bond,neighbours,"average length, median (Å)","average length, middle 80% (Å)",crystals,example
Al–O,6,1.90,1.88–1.94,1395,NaCaAlFeSi4O12
Ga–O,6,1.97,1.94–2.01,669,Ga2TeO6
In–O,6,2.14,2.10–2.18,842,Na10In4Nb4Si9S3O48
Tl–O,6,2.83,2.23–2.96,213,TlCr3O8

| bond | neighbours | average length, median (Å) | average length, middle 80% (Å) | crystals | example |
| --- | --- | --- | --- | --- | --- |
| Al–O | 8 | 2.09 | 2.05–2.18 | 5 | Ni2Al2O7 |
| In–O | 8 | 2.27 | 2.23–2.67 | 18 | Cu6InO8 |
| Tl–O | 8 | 2.92 | 2.36–2.98 | 64 | Tl5Co2YN12O24 |

| bond | neighbours | average length, median (Å) | average length, middle 80% (Å) | crystals | example |
| --- | --- | --- | --- | --- | --- |
| B(III)–O | 4 | 1.47 | 1.46–1.49 | 227 | Nd4B4O11F2 |
| Al(III)–O | 4 | 1.75 | 1.73–1.79 | 348 | CaAl2O4 |
| Ga(III)–O | 4 | 1.84 | 1.82–1.88 | 140 | Nd3Lu2Ga3O12 |
| In(III)–O | 4 | 2.07 | 2.04–2.08 | 24 | Sr2In2O5 |
| Tl(III)–O | 4 | 2.17 | 2.15–2.17 | 12 | Cs3TlO3 |